Coordination of Mg by O alone, 18416 crystal sites (computed, from a machine-learned potential)

| neighbours | share |
| --- | --- |
| 6 | 75% |
| 5 | 14% |
| 4 | 9% |
| other | 2% |